# Relaxed crystal structure (calculated, ±0.03 eV per atom)

### BaCdAlF7
Space group C2/c (No. 15), 80 atoms in the conventional cell
Cell: a = 13.728 Å, b = 5.239 Å, c = 14.711 Å, β = 92.07 °
Ba ×8 at 0.3082 0.9687 0.3773
Al ×8 at 0.1225 0.5118 0.3761
Cd ×4 at 0.0000 0.0000 0.0000
Cd ×4 at 0.5000 0.4523 0.2500
F ×8 at 0.4128 0.8449 0.0237
F ×8 at 0.2534 0.9507 0.0916
F ×8 at 0.1608 0.7092 0.2815
F ×8 at 0.0003 0.6038 0.1526
F ×8 at 0.3793 0.7355 0.1945
F ×8 at 0.1339 0.7974 0.4484
F ×8 at 0.0680 0.9112 0.6298
Volume 132.2 Å³ per formula unit, formation energy -36.03 eV per formula unit